# Crystal structures (computed, from a machine-learned potential, ±0.05 eV/atom)

### Mn5C2
Space group C2/c (No. 15), 28 atoms in the conventional cell
Cell: a = 11.592 Å, b = 4.525 Å, c = 5.044 Å, β = 97.60 °
Mn ×8 at 0.2834 0.9070 0.6946; neighbours 3 C at 1.99–2.22 Å, 15 Mn at 2.46–3.70 Å
Mn ×4 at 0.0000 0.4234 0.7500; neighbours 4 C at 2.04 Å, 18 Mn at 2.49–3.74 Å
Mn ×8 at 0.4019 0.5900 0.0801; neighbours 3 C at 2.00–2.65 Å, 14 Mn at 2.54–3.74 Å
C ×8 at 0.3869 0.8136 0.4190; neighbours 8 Mn at 1.99–2.65 Å
Volume 65.6 Å³ per formula unit, formation energy −0.063 eV/atom

### Mn3C
Space group Pnma (No. 62), 16 atoms in the conventional cell
Cell: a = 5.040 Å, b = 6.703 Å, c = 4.497 Å
Mn ×8 at 0.6834 0.5656 0.8413; neighbours 3 C at 2.02–2.35 Å, 15 Mn at 2.47–3.69 Å
Mn ×4 at 0.5334 0.7500 0.3426; neighbours 2 C at 1.98 Å, 14 Mn at 2.52–3.65 Å
C ×4 at 0.8767 0.7500 0.5612; neighbours 8 Mn at 1.98–2.35 Å
Volume 38.0 Å³ per formula unit, formation energy −0.062 eV/atom

### Mo3Mn3C
Space group Fd-3m (No. 227), 112 atoms in the conventional cell, origin choice 2
Cell: a = 11.146 Å
Mn ×16 at 0.7500 0.7500 0.0000; neighbours 6 Mn at 2.40 Å, 6 Mo at 2.82 Å
Mn ×32 at 0.2940 0.9560 0.4560; neighbours 6 Mn at 2.40–2.55 Å, 6 Mo at 2.68–2.82 Å
Mo ×48 at 0.1250 0.1250 0.4312; neighbours 2 C at 2.11 Å, 6 Mn at 2.68–2.82 Å, 8 Mo at 2.92–3.05 Å
C ×16 at 0.7500 0.2500 0.0000; neighbours 6 Mo at 2.11 Å
Volume 86.5 Å³ per formula unit, formation energy −0.095 eV/atom
Same arrangement of atoms: W3Mn3C, Zr3Fe3C, W3Fe3C, V3Fe3C

### Mo3Mn20C6
Space group Fm-3m (No. 225), 116 atoms in the conventional cell
Cell: a = 10.557 Å
Mn ×32 at 0.8839 0.8839 0.1161; neighbours 3 C at 2.08 Å, 1 Mo at 2.45 Å, 12 Mn at 2.45–3.47 Å
Mn ×48 at 0.1707 0.1707 0.5000; neighbours 2 C at 2.11 Å, 11 Mn at 2.37–3.60 Å, 3 Mo at 2.55–2.89 Å
Mo ×4 at 0.0000 0.0000 0.5000; neighbours 12 Mn at 2.55 Å
Mo ×8 at 0.2500 0.2500 0.2500; neighbours 16 Mn at 2.45–2.89 Å
C ×24 at 0.0000 0.0000 0.2247; neighbours 8 Mn at 2.08–2.11 Å
Volume 294.1 Å³ per formula unit, formation energy −0.052 eV/atom
Same arrangement of atoms: Cr3W20C6

### MoMn4SiC
Space group Cmc2_1 (No. 36), 56 atoms in the conventional cell
Cell: a = 10.211 Å, b = 8.089 Å, c = 7.649 Å
Mn ×8 at 0.6211 0.1749 0.8358; neighbours 2 C at 2.02 Å, 2 Si at 2.34–2.48 Å, 9 Mn at 2.38–3.47 Å, 2 Mo at 2.75 Å
Mn ×8 at 0.1259 0.4997 0.0857; neighbours 2 C at 2.01 Å, 9 Mn at 2.38–3.47 Å, 2 Si at 2.39–2.41 Å, 2 Mo at 2.69–2.79 Å
Mn ×4 at 0.5000 0.4486 0.8315; neighbours 7 Mn at 2.54–3.44 Å, 2 Si at 2.55 Å, 2 C at 2.63–2.67 Å, 4 Mo at 2.72–2.95 Å
Mn ×4 at 0.5000 0.1258 0.3330; neighbours 2 C at 2.25–2.30 Å, 9 Mn at 2.50–3.44 Å, 2 Si at 2.60 Å, 2 Mo at 2.71 Å
Mn ×8 at 0.6451 0.3353 0.1456; neighbours 1 C at 2.05 Å, 8 Mn at 2.67–2.97 Å, 3 Si at 2.68–2.72 Å, 3 Mo at 2.70–2.88 Å
Si ×8 at 0.2520 0.5835 0.3338; neighbours 9 Mn at 2.34–2.72 Å, 3 Mo at 2.65–2.72 Å
Mo ×8 at 0.6492 0.3383 0.5220; neighbours 1 C at 2.11 Å, 3 Si at 2.65–2.72 Å, 10 Mn at 2.69–2.95 Å, 1 Mo at 3.05 Å
C ×4 at 0.5000 0.1869 0.6266; neighbours 6 Mn at 2.01–2.63 Å, 2 Mo at 2.11 Å
C ×4 at 0.5000 0.1878 0.0462; neighbours 8 Mn at 2.01–2.67 Å
Volume 79.0 Å³ per formula unit, formation energy −0.194 eV/atom

### MnC8N6
Space group P-1 (No. 2), 15 atoms in the conventional cell
Cell: a = 5.046 Å, b = 7.694 Å, c = 7.697 Å, α = 60.03 °, β = 89.49 °, γ = 89.80 °
Mn ×1 at 0.5000 0.0000 0.5000; neighbours 6 N at 2.22 Å
C ×2 at 0.7691 0.3335 0.8328; neighbours 3 C at 1.40 Å
C ×2 at 0.7495 0.2286 0.7280; neighbours 1 N at 1.16 Å, 1 C at 1.40 Å
C ×2 at 0.7522 0.2286 0.0426; neighbours 1 N at 1.16 Å, 1 C at 1.40 Å
C ×2 at 0.7505 0.5433 0.7281; neighbours 1 N at 1.16 Å, 1 C at 1.40 Å
N ×2 at 0.7293 0.1419 0.6412; neighbours 1 C at 1.16 Å, 1 Mn at 2.22 Å
N ×2 at 0.7342 0.1417 0.2164; neighbours 1 C at 1.16 Å, 1 Mn at 2.22 Å
N ×2 at 0.7313 0.7169 0.6413; neighbours 1 C at 1.16 Å, 1 Mn at 2.22 Å
Volume 258.9 Å³ per formula unit, formation energy 0.358 eV/atom

### MnC6N9
Space group P2_1/m (No. 11), 32 atoms in the conventional cell
Cell: a = 6.218 Å, b = 9.917 Å, c = 7.301 Å, β = 105.35 °
Mn ×2 at 0.7641 0.7500 0.4155; neighbours 6 N at 1.96–2.25 Å
C ×2 at 0.2446 0.7500 0.7136; neighbours 2 N at 1.17–1.33 Å
C ×2 at 0.7257 0.2500 0.5789; neighbours 2 N at 1.17–1.31 Å
C ×4 at 0.2560 0.0726 0.2413; neighbours 2 N at 1.17–1.28 Å
C ×4 at 0.7595 0.9269 0.0730; neighbours 2 N at 1.17–1.28 Å
N ×2 at 0.1368 0.7500 0.5295; neighbours 2 C at 1.31–1.33 Å, 1 Mn at 2.25 Å
N ×2 at 0.3396 0.7500 0.8743; neighbours 1 C at 1.17 Å
N ×2 at 0.6005 0.2500 0.6730; neighbours 1 C at 1.17 Å, 1 Mn at 2.19 Å
N ×4 at 0.2682 0.0144 0.0876; neighbours 2 C at 1.28 Å
N ×4 at 0.2471 0.1132 0.3895; neighbours 1 C at 1.17 Å, 1 Mn at 1.98 Å
N ×4 at 0.7888 0.8865 0.2280; neighbours 1 C at 1.17 Å, 1 Mn at 1.96 Å
Volume 217.1 Å³ per formula unit, formation energy 0.434 eV/atom

### Mn10C3N
Space group P3m1 (No. 156), 14 atoms in the conventional cell
Cell: a = 2.824 Å, c = 21.983 Å
Mn ×1 at 0.6667 0.3333 0.9482; neighbours 12 Mn at 2.71–2.82 Å
Mn ×1 at 0.6667 0.3333 0.7491; neighbours 3 C at 1.97 Å, 12 Mn at 2.71–2.82 Å
Mn ×1 at 0.6667 0.3333 0.5499; neighbours 3 C at 1.97 Å, 12 Mn at 2.71–2.82 Å
Mn ×1 at 0.6667 0.3333 0.3506; neighbours 3 C at 1.97 Å, 12 Mn at 2.71–2.82 Å
Mn ×1 at 0.6667 0.3333 0.1483; neighbours 3 N at 1.99 Å, 6 Mn at 2.73–2.81 Å
Mn ×1 at 0.3333 0.6667 0.8496; neighbours 3 C at 1.97 Å, 12 Mn at 2.71–2.82 Å
Mn ×1 at 0.3333 0.6667 0.6507; neighbours 3 C at 1.97 Å, 12 Mn at 2.71–2.82 Å
Mn ×1 at 0.3333 0.6667 0.4514; neighbours 3 C at 1.97 Å, 12 Mn at 2.71–2.82 Å
Mn ×1 at 0.3333 0.6667 0.2522; neighbours 3 N at 1.99 Å, 6 Mn at 2.71–2.81 Å
Mn ×1 at 0.3333 0.6667 0.0489; neighbours 12 Mn at 2.73–2.82 Å
C ×1 at 0.0000 0.0000 0.7993; neighbours 6 Mn at 1.97 Å
C ×1 at 0.0000 0.0000 0.6003; neighbours 6 Mn at 1.97 Å
C ×1 at 0.0000 0.0000 0.4011; neighbours 6 Mn at 1.97 Å
N ×1 at 0.0000 0.0000 0.2004; neighbours 6 Mn at 1.99 Å
Volume 151.8 Å³ per formula unit, formation energy −0.018 eV/atom

* * *

# Crystal structures (±5 kJ/mol per atom)

### NaLi2MnCPO7
Space group P1 (No. 1), 52 atoms in the conventional cell
Cell: a = 6.614 Å, b = 8.602 Å, c = 10.019 Å, α = 91.15 °, β = 90.71 °, γ = 97.58 °
Na ×1 at 0.3097 0.0851 0.6335
Na ×1 at 0.9627 0.2333 0.3766
Na ×1 at 0.9653 0.2348 0.8684
Na ×1 at 0.5288 0.7477 0.6179
Li ×1 at 0.3330 0.0777 0.1533
Li ×1 at 0.4163 0.3045 0.3969
Li ×1 at 0.4177 0.3069 0.9012
Li ×1 at 0.5885 0.6972 0.1071
Li ×1 at 0.0329 0.7940 0.1019
Li ×1 at 0.9852 0.7305 0.6066
Li ×1 at 0.7143 0.9009 0.3489
Li ×1 at 0.6815 0.9170 0.8517
Mn ×1 at 0.7280 0.3464 0.1096
Mn ×1 at 0.7219 0.3625 0.6151
Mn ×1 at 0.2464 0.6498 0.3816
Mn ×1 at 0.2747 0.6577 0.8993
P ×1 at 0.2413 0.4122 0.1465
P ×1 at 0.2263 0.4264 0.6496
P ×1 at 0.7426 0.5810 0.3536
P ×1 at 0.7659 0.5887 0.8615
C ×1 at 0.7417 0.0236 0.1177
C ×1 at 0.7657 0.0295 0.6204
C ×1 at 0.2632 0.9551 0.3682
C ×1 at 0.2837 0.9742 0.8845
O ×1 at 0.2601 0.1027 0.3547
O ×1 at 0.2576 0.1129 0.8542
O ×1 at 0.7413 0.0628 0.9960
O ×1 at 0.7692 0.0438 0.4944
O ×1 at 0.6982 0.1212 0.2096
O ×1 at 0.6890 0.1310 0.6957
O ×1 at 0.0371 0.3372 0.0892
O ×1 at 0.4016 0.3055 0.1038
O ×1 at 0.0281 0.3221 0.6108
O ×1 at 0.4015 0.3464 0.5910
O ×1 at 0.2324 0.4207 0.3007
O ×1 at 0.7005 0.4120 0.4055
O ×1 at 0.2506 0.4366 0.8031
O ×1 at 0.7039 0.4173 0.9042
O ×1 at 0.3051 0.5801 0.0987
O ×1 at 0.7587 0.5683 0.2009
O ×1 at 0.2309 0.5929 0.5975
O ×1 at 0.7782 0.5850 0.7076
O ×1 at 0.5730 0.6816 0.3890
O ×1 at 0.9369 0.6681 0.4167
O ×1 at 0.6037 0.6927 0.9044
O ×1 at 0.9660 0.6623 0.9264
O ×1 at 0.2457 0.8646 0.2633
O ×1 at 0.3361 0.8785 0.7929
O ×1 at 0.2875 0.8938 0.4816
O ×1 at 0.2622 0.9245 0.0039
O ×1 at 0.7798 0.8875 0.1547
O ×1 at 0.8275 0.9112 0.6777
Volume 141.2 Å³ per formula unit, formation energy -2904 kJ/mol

### RbZn2HP2O8
Space group P-1 (No. 2), 28 atoms in the conventional cell
Cell: a = 5.225 Å, b = 8.867 Å, c = 9.673 Å, α = 75.64 °, β = 77.39 °, γ = 73.49 °
Rb ×2 at 0.7080 0.7057 0.8213
Zn ×2 at 0.8052 0.8879 0.3886
Zn ×2 at 0.6146 0.6152 0.2709
P ×2 at 0.1101 0.7516 0.1112
P ×2 at 0.6696 0.2442 0.4498
H ×2 at 0.0603 0.9194 0.9021
O ×2 at 0.9700 0.8954 0.1839
O ×2 at 0.0680 0.8050 0.9475
O ×2 at 0.6429 0.1115 0.3829
O ×2 at 0.9561 0.2242 0.4744
O ×2 at 0.5873 0.2982 0.8892
O ×2 at 0.4284 0.5965 0.6488
O ×2 at 0.4717 0.2344 0.5976
O ×2 at 0.0169 0.3893 0.8247
Volume 205.5 Å³ per formula unit, formation energy -3093 kJ/mol

### Pr4Al
Space group P-1 (No. 2), 10 atoms in the conventional cell
Cell: a = 5.612 Å, b = 6.574 Å, c = 8.462 Å, α = 103.25 °, β = 102.13 °, γ = 101.66 °
Pr ×2 at 0.1628 0.7105 0.8821
Pr ×2 at 0.2560 0.1996 0.9114
Pr ×2 at 0.5503 0.3887 0.6708
Pr ×2 at 0.9162 0.2092 0.4921
Al ×2 at 0.6679 0.9272 0.7362
Volume 143.3 Å³ per formula unit, formation energy -50 kJ/mol

### La2Ir7
Space group C2/c (No. 15), 72 atoms in the conventional cell
Cell: a = 5.367 Å, b = 9.329 Å, c = 25.954 Å, β = 90.62 °
La ×8 at 0.0013 0.3337 0.4719
La ×8 at 0.0042 0.3359 0.3264
Ir ×4 at 0.0000 0.0000 0.5000
Ir ×8 at 0.2501 0.0863 0.2446
Ir ×4 at 0.5000 0.3357 0.2500
Ir ×8 at 0.2564 0.0855 0.4173
Ir ×8 at 0.7563 0.0846 0.4100
Ir ×8 at 0.5045 0.3365 0.4120
Ir ×8 at 0.0419 0.0086 0.3319
Ir ×8 at 0.0339 0.3369 0.6674
Volume 162.4 Å³ per formula unit, formation energy -338 kJ/mol

### Er5Au2Bi
Space group I4/mcm (No. 140), 32 atoms in the conventional cell
Cell: a = 7.918 Å, c = 12.997 Å
Er ×4 at 0.0000 0.0000 0.0000
Er ×16 at 0.1548 0.6548 0.3585
Bi ×4 at 0.5000 0.5000 0.2500
Au ×8 at 0.1381 0.6381 0.0000
Volume 203.7 Å³ per formula unit, formation energy -585 kJ/mol
Same arrangement of atoms: Y5Ni2Sb, Lu5Pd2Sb, Er5Au2Sb, Dy5Pt2Bi

### NaNbN2
Space group Pbca (No. 61), 64 atoms in the conventional cell
Cell: a = 5.564 Å, b = 11.178 Å, c = 15.620 Å
Na ×8 at 0.7811 0.4990 0.9424
Na ×8 at 0.7616 0.7801 0.8124
Nb ×8 at 0.2893 0.5204 0.8100
Nb ×8 at 0.2504 0.7725 0.9340
N ×8 at 0.5176 0.8245 0.0063
N ×8 at 0.0873 0.9159 0.8990
N ×8 at 0.3604 0.6870 0.8336
N ×8 at 0.0497 0.9828 0.7044
Volume 60.7 Å³ per formula unit, formation energy -288 kJ/mol

### NaMg6Nb
Space group P-6m2 (No. 187), 8 atoms in the conventional cell
Cell: a = 6.341 Å, c = 5.013 Å
Na ×1 at 0.6667 0.3333 0.0000
Mg ×3 at 0.6486 0.8243 0.0000
Mg ×3 at 0.3271 0.1636 0.5000
Nb ×1 at 0.3333 0.6667 0.5000
Volume 174.6 Å³ per formula unit, formation energy 141 kJ/mol
Same arrangement of atoms: SrMg6Nb, NaMg6Hf

### MgH12N2O12
Space group P2_1/c (No. 14), 54 atoms in the conventional cell
Cell: a = 6.239 Å, b = 12.386 Å, c = 6.432 Å, β = 94.32 °
Mg ×2 at 0.0000 0.5000 0.0000
H ×4 at 0.9292 0.7131 0.9921
H ×4 at 0.1785 0.6922 0.0233
H ×4 at 0.6328 0.4871 0.7369
H ×4 at 0.6020 0.5830 0.8917
H ×4 at 0.8098 0.5604 0.3417
H ×4 at 0.8006 0.4353 0.3520
N ×4 at 0.5298 0.7966 0.9532
O ×4 at 0.0380 0.6624 0.0465
O ×4 at 0.6998 0.5268 0.8536
O ×4 at 0.8631 0.4947 0.2810
O ×4 at 0.4578 0.7038 0.9826
O ×4 at 0.7196 0.8078 0.9077
O ×4 at 0.4123 0.8770 0.9689
Volume 247.8 Å³ per formula unit, formation energy -2820 kJ/mol

* * *

# Polymorphs of Na3MnCPO7 (±8 kJ/mol)

a) P2_1/m, 154.0 Å³ per formula unit, energy above the lowest 17.8 kJ/mol
   Na: 5 to 6 O at 2.24–2.56 Å
   Mn: 6 O at 2.05–2.62 Å
   P: 4 O at 1.52–1.55 Å
   C: 3 O at 1.28–1.30 Å
   O: 0 to 1 C at 1.28–1.30 Å, 2 to 3 Na at 2.24–2.56 Å, 0 to 1 Mn at 2.05–2.62 Å, 0 to 1 P at 1.52–1.55 Å

b) P2_1/m, 152.8 Å³ per formula unit, energy above the lowest 0.0 kJ/mol
   Na: 6 to 7 O at 2.30–2.82 Å
   Mn: 6 O at 2.09–2.32 Å
   P: 4 O at 1.53 Å
   C: 3 O at 1.28 Å
   O: 0 to 1 C at 1.28 Å, 0 to 1 Mn at 2.09–2.32 Å, 2 to 4 Na at 2.30–2.82 Å, 0 to 1 P at 1.53 Å